Crystal structures of Rb4CaSe4O14 (calculated, ±15 kJ/mol)

1) P1, 422.7 Å³ per formula unit, energy above the lowest 0.0 kJ/mol
   Rb: 8 O at 2.73–3.76 Å
   Ca: 7 O at 2.25–2.56 Å
   Se: 3 to 4 O at 1.60–1.78 Å
   O: 1 to 2 Se at 1.60–1.78 Å, 0 to 1 Ca at 2.25–2.56 Å, 1 to 3 Rb at 2.73–3.76 Å

2) P1, 416.5 Å³ per formula unit, energy above the lowest 1.4 kJ/mol
   Rb: 8 to 9 O at 2.76–3.56 Å
   Ca: 8 O at 2.38–2.75 Å, 1 Se at 2.81 Å
   Se: 3 to 4 O at 1.60–1.80 Å, 0 to 1 Ca at 2.81 Å
   O: 1 to 2 Se at 1.60–1.80 Å, 0 to 1 Ca at 2.38–2.75 Å, 2 to 3 Rb at 2.76–3.56 Å

3) P1, 482.0 Å³ per formula unit, energy above the lowest 150.3 kJ/mol
   Rb: 7 to 8 O at 2.77–3.63 Å
   Ca: 7 O at 2.34–2.54 Å
   Se: 3 to 4 O at 1.62–1.66 Å
   O: 1 Se at 1.62–1.66 Å, 0 to 1 Ca at 2.34–2.54 Å, 1 to 3 Rb at 2.77–3.63 Å

4) P1, 434.7 Å³ per formula unit, energy above the lowest 10.6 kJ/mol
   Rb: 8 to 10 O at 2.74–3.70 Å
   Ca: 6 O at 2.18–2.51 Å
   Se: 3 to 4 O at 1.60–1.79 Å
   O: 1 to 2 Se at 1.60–1.79 Å, 0 to 1 Ca at 2.18–2.51 Å, 1 to 4 Rb at 2.74–3.70 Å


Crystal structures of Rb4CdCl6 (±7 meV/atom)

a) P1, 353.2 Å³ per formula unit, relative energy 79 meV/atom
   Rb: 6 to 8 Cl at 3.10–3.84 Å
   Cd: 5 to 6 Cl at 2.48–3.03 Å
   Cl: 0 to 2 Cd at 2.48–3.03 Å, 3 to 6 Rb at 3.10–3.84 Å

b) R-3c, 335.7 Å³ per formula unit, relative energy 0 meV/atom
   Rb: 6 to 8 Cl at 3.17–3.43 Å
   Cd: 6 Cl at 2.64 Å
   Cl: 1 Cd at 2.64 Å, 5 Rb at 3.17–3.43 Å


Crystal structures of Rb4Cu5Cl9 (±3 kcal/mol)

A) Pc, 454.8 Å³ per formula unit, relative energy 0.2 kcal/mol
   Rb: 8 to 9 Cl at 3.17–3.83 Å
   Cu: 3 to 4 Cl at 2.19–2.74 Å
   Cl: 1 to 3 Cu at 2.19–2.74 Å, 3 to 4 Rb at 3.17–3.83 Å

B) P2_1/c, 452.3 Å³ per formula unit, relative energy 0.0 kcal/mol
   Rb: 8 to 9 Cl at 3.16–3.80 Å
   Cu: 4 Cl at 2.21–2.61 Å
   Cl: 2 to 3 Cu at 2.21–2.61 Å, 3 to 4 Rb at 3.16–3.80 Å


Crystal structures of Rb4LiH3S4O16 (±18 kJ/mol)

A) P4_3, 418.0 Å³ per formula unit, energy above the lowest 0.0 kJ/mol; a = 7.567 Å, c = 29.194 Å
   Rb: 9 to 11 O at 2.80–3.75 Å
   Li: 4 O at 1.87–1.92 Å
   H: 1 O at 0.99–1.03 Å
   S: 4 O at 1.44–1.56 Å
   O: 1 S at 1.44–1.56 Å, 0 to 1 Li at 1.87–1.92 Å, 2 to 3 Rb at 2.80–3.75 Å, 0 to 1 H at 0.99–1.03 Å

B) P2_1, 418.6 Å³ per formula unit, energy above the lowest 40.5 kJ/mol; a = 7.393 Å, b = 29.499 Å, c = 7.679 Å, β = 91.0 °
   Rb: 8 to 10 O at 2.75–3.74 Å
   Li: 4 O at 1.86–1.98 Å
   H: 1 O at 0.99–1.04 Å
   S: 4 O at 1.44–1.58 Å
   O: 1 S at 1.44–1.58 Å, 0 to 1 Li at 1.86–1.98 Å, 1 to 3 Rb at 2.75–3.74 Å, 0 to 1 H at 0.99–1.04 Å

C) P4_1, 418.0 Å³ per formula unit, energy above the lowest 0.0 kJ/mol; a = 7.567 Å, c = 29.194 Å
   Rb: 9 to 11 O at 2.80–3.75 Å
   Li: 4 O at 1.87–1.92 Å
   H: 1 O at 0.99–1.03 Å
   S: 4 O at 1.44–1.56 Å
   O: 1 S at 1.44–1.56 Å, 2 to 3 Rb at 2.80–3.75 Å, 0 to 1 Li at 1.87–1.92 Å, 0 to 1 H at 0.99–1.03 Å


Crystal structures of Rb4LiSe4O14 (±7 meV/atom)

A) P1, 397.8 Å³ per formula unit, relative energy 4 meV/atom
   Rb: 9 O at 2.75–3.60 Å
   Li: 4 O at 1.83–2.18 Å
   Se: 3 to 4 O at 1.60–1.80 Å
   O: 1 to 2 Se at 1.60–1.80 Å, 0 to 1 Li at 1.83–2.18 Å, 1 to 3 Rb at 2.75–3.60 Å
B) P1, 409.5 Å³ per formula unit, relative energy 0 meV/atom
   Rb: 8 to 9 O at 2.79–3.75 Å
   Li: 4 O at 1.86–2.00 Å
   Se: 3 to 4 O at 1.60–1.79 Å
   O: 1 to 2 Se at 1.60–1.79 Å, 2 to 4 Rb at 2.79–3.75 Å, 0 to 1 Li at 1.86–2.00 Å
C) P1, 411.6 Å³ per formula unit, relative energy 12 meV/atom
   Rb: 8 to 9 O at 2.77–3.53 Å
   Li: 4 O at 1.84–2.06 Å
   Se: 3 to 4 O at 1.60–1.79 Å
   O: 1 to 2 Se at 1.60–1.79 Å, 0 to 1 Li at 1.84–2.06 Å, 0 to 3 Rb at 2.77–3.53 Å
D) P1, 407.6 Å³ per formula unit, relative energy 2 meV/atom
   Rb: 8 to 10 O at 2.82–3.75 Å
   Li: 4 O at 1.88–1.97 Å
   Se: 3 to 4 O at 1.60–1.80 Å
   O: 1 to 2 Se at 1.60–1.80 Å, 1 to 3 Rb at 2.82–3.75 Å, 0 to 1 Li at 1.88–1.97 Å
E) P1, 432.5 Å³ per formula unit, relative energy 13 meV/atom
   Rb: 7 to 9 O at 2.72–3.61 Å
   Li: 4 O at 1.85–2.00 Å
   Se: 3 to 4 O at 1.60–1.80 Å
   O: 1 to 2 Se at 1.60–1.80 Å, 1 to 4 Rb at 2.72–3.61 Å, 0 to 1 Li at 1.85–2.00 Å
F) P1, 399.9 Å³ per formula unit, relative energy 18 meV/atom
   Rb: 8 to 10 O at 2.74–3.71 Å
   Li: 4 O at 1.91–2.01 Å
   Se: 3 to 4 O at 1.60–1.79 Å
   O: 1 to 2 Se at 1.60–1.79 Å, 1 to 3 Rb at 2.74–3.71 Å, 0 to 1 Li at 1.91–2.01 Å


Crystal structures of Rb4MgCr4U4O24 (±6 kcal/mol)

1) P1, 581.9 Å³ per formula unit, relative energy 27.2 kcal/mol; a = 6.851 Å, b = 8.580 Å, c = 10.331 Å, α = 89.0 °, β = 73.7 °, γ = 86.6 °
   Rb: 9 to 11 O at 2.62–3.76 Å
   Mg: 4 O at 1.94–2.03 Å
   U: 7 O at 1.82–2.49 Å
   Cr: 5 O at 1.58–2.03 Å
   O: 0 to 2 Cr at 1.58–2.03 Å, 0 to 1 Mg at 1.94–2.03 Å, 0 to 3 Rb at 2.62–3.76 Å, 0 to 2 U at 1.82–2.49 Å
2) P1, 578.7 Å³ per formula unit, relative energy 17.4 kcal/mol; a = 7.052 Å, b = 8.238 Å, c = 10.282 Å, α = 91.2 °, β = 104.3 °, γ = 90.4 °
   Rb: 10 to 11 O at 2.69–3.76 Å
   Mg: 4 O at 1.91–1.99 Å
   U: 7 O at 1.82–2.38 Å
   Cr: 5 O at 1.58–1.99 Å
   O: 0 to 2 Cr at 1.58–1.99 Å, 0 to 3 Rb at 2.69–3.76 Å, 0 to 1 Mg at 1.91–1.99 Å, 0 to 2 U at 1.82–2.38 Å
3) P1, 571.8 Å³ per formula unit, relative energy 0.0 kcal/mol; a = 6.747 Å, b = 8.487 Å, c = 10.323 Å, α = 90.3 °, β = 104.7 °, γ = 90.4 °
   Rb: 11 O at 2.68–3.59 Å
   Mg: 5 O at 1.98–2.28 Å
   U: 7 O at 1.81–2.38 Å
   Cr: 5 O at 1.58–1.95 Å
   O: 0 to 2 Cr at 1.58–1.95 Å, 0 to 1 Mg at 1.98–2.28 Å, 1 to 3 Rb at 2.68–3.59 Å, 0 to 2 U at 1.81–2.38 Å